## Polymorphs of Gd2B4O9 (computed, machine-learned potential, ±10 kJ/mol)

a) P-1, 139.8 Å³ per formula unit, energy above the lowest 0.0 kJ/mol
   Gd: 9 to 10 O at 2.28–2.67 Å
   B: 3 to 4 O at 1.36–1.55 Å
   O: 1 to 2 B at 1.36–1.55 Å, 1 to 3 Gd at 2.28–2.67 Å
b) C2/c, 135.8 Å³ per formula unit, energy above the lowest 13.1 kJ/mol
   Gd: 9 to 11 O at 2.24–3.25 Å
   B: 4 O at 1.39–1.57 Å
   O: 1 to 2 B at 1.39–1.57 Å, 1 to 3 Gd at 2.24–3.25 Å


## Polymorphs of Gd2Mo3O12 (±7 meV/atom)

1) P-42_1m, 290.8 Å³ per formula unit, relative energy 29 meV/atom
   Gd: 7 O at 2.27–2.41 Å
   Mo: 4 O at 1.75–1.80 Å
   O: 1 Mo at 1.75–1.80 Å, 1 to 2 Gd at 2.27–2.41 Å

2) Pba2, 285.8 Å³ per formula unit, relative energy 27 meV/atom
   Gd: 7 O at 2.26–2.43 Å
   Mo: 4 O at 1.75–1.80 Å
   O: 1 Mo at 1.75–1.80 Å, 1 to 2 Gd at 2.26–2.43 Å

3) C2/c, 230.5 Å³ per formula unit, relative energy 0 meV/atom
   Gd: 8 O at 2.34–2.43 Å
   Mo: 4 to 5 O at 1.73–2.21 Å
   O: 1 to 2 Mo at 1.73–2.21 Å, 1 to 2 Gd at 2.34–2.43 Å